# Relaxed crystal structures (computed, from a machine-learned potential, ±3 kJ/mol per atom)

PrYSi2O7
Space group P2_1/c (No. 14), 44 atoms in the conventional cell
Cell: a = 6.053 Å, b = 10.555 Å, c = 11.329 Å, β = 108.39 °
Pr ×4 at 0.8208 0.8623 0.2137
Y ×4 at 0.3072 0.6239 0.0483
Si ×4 at 0.2136 0.1491 0.4794
Si ×4 at 0.6150 0.2979 0.6620
O ×4 at 0.1763 0.7894 0.3556
O ×4 at 0.4131 0.2638 0.5218
O ×4 at 0.1693 0.0696 0.5910
O ×4 at 0.9844 0.2218 0.3987
O ×4 at 0.3227 0.4504 0.9067
O ×4 at 0.6749 0.4453 0.6688
O ×4 at 0.4959 0.7570 0.7299
Volume 171.7 Å³ per formula unit, formation energy -3666 kJ/mol

---

PrYSi2O7
Space group P2_1/c (No. 14), 44 atoms in the conventional cell
Cell: a = 5.276 Å, b = 10.405 Å, c = 11.995 Å, β = 113.33 °
Pr ×4 at 0.8261 0.7698 0.1397
Y ×4 at 0.5478 0.5556 0.3453
Si ×4 at 0.7943 0.4988 0.9038
Si ×4 at 0.8886 0.1307 0.0792
O ×4 at 0.7292 0.5898 0.7875
O ×4 at 0.5634 0.3869 0.8561
O ×4 at 0.0185 0.5111 0.6305
O ×4 at 0.8201 0.1954 0.1876
O ×4 at 0.8757 0.9406 0.5432
O ×4 at 0.1259 0.3004 0.5487
O ×4 at 0.5826 0.3863 0.4715
Volume 151.2 Å³ per formula unit, formation energy -3630 kJ/mol

---

PrSn2O6
Space group Pmn2_1 (No. 31), 18 atoms in the conventional cell
Cell: a = 7.800 Å, b = 5.705 Å, c = 5.334 Å
Pr ×2 at 0.5000 0.1574 0.0278
Sn ×4 at 0.7498 0.7285 0.0060
O ×2 at 0.0000 0.7210 0.1330
O ×4 at 0.6852 0.4290 0.1784
O ×4 at 0.2982 0.9697 0.2852
O ×2 at 0.0000 0.2099 0.4103
Volume 118.7 Å³ per formula unit, formation energy -1895 kJ/mol